Crystal structures (calculated, machine-learned potential, ±0.03 eV per atom)

### Na4ScGaSi2SO12
Space group P1 (No. 1), 126 atoms in the conventional cell
Cell: a = 8.911 Å, b = 8.916 Å, c = 21.560 Å, α = 88.98 °, β = 89.27 °, γ = 60.60 °
Na: neighbours 6 to 9 O at 2.30–3.04 Å
Sc: neighbours 6 O at 1.95–2.31 Å
Ga: neighbours 5 to 6 O at 1.82–2.28 Å
Si: neighbours 4 O at 1.61–1.66 Å
S: neighbours 4 O at 1.45–1.48 Å
O: neighbours 0 to 1 S at 1.45–1.48 Å, 0 to 1 Ga at 1.82–2.28 Å, 1 to 3 Na at 2.30–3.04 Å, 0 to 1 Si at 1.61–1.66 Å, 0 to 1 Sc at 1.95–2.31 Å
Volume 248.7 Å³ per formula unit, formation energy -54.66 eV per formula unit

### BaCa2Er10O18
Space group Pm (No. 6), 62 atoms in the conventional cell
Cell: a = 17.568 Å, b = 3.342 Å, c = 17.573 Å, β = 119.96 °
Ba: neighbours 9 O at 2.73–2.99 Å
Ca: neighbours 7 to 8 O at 2.42–3.14 Å
Er: neighbours 6 to 7 O at 2.12–2.48 Å
O: neighbours 3 to 5 Er at 2.12–2.48 Å, 0 to 2 Ca at 2.42–3.14 Å, 0 to 2 Ba at 2.73–2.99 Å
Volume 446.9 Å³ per formula unit, formation energy -116.09 eV per formula unit

### Li4CoNi5P6O24
Space group P1 (No. 1), 40 atoms in the conventional cell
Cell: a = 8.134 Å, b = 8.139 Å, c = 8.443 Å, α = 62.07 °, β = 61.46 °, γ = 63.75 °
Li ×1 at 0.8513 0.2703 0.6266; neighbours 5 O at 1.92–2.15 Å
Li ×1 at 0.1440 0.7295 0.3684; neighbours 5 O at 2.00–2.38 Å
Li ×1 at 0.7607 0.4018 0.1196; neighbours 5 O at 2.04–2.28 Å
Li ×1 at 0.3637 0.1117 0.7021; neighbours 3 O at 1.98–2.08 Å
Co ×1 at 0.1553 0.1402 0.1529; neighbours 6 O at 1.79–2.16 Å
Ni ×1 at 0.9963 0.9879 0.0121; neighbours 6 O at 2.02–2.28 Å
Ni ×1 at 0.6431 0.6318 0.6529; neighbours 6 O at 1.96–2.10 Å
Ni ×1 at 0.4978 0.5044 0.5033; neighbours 6 O at 1.99–2.22 Å
Ni ×1 at 0.8496 0.8640 0.8492; neighbours 6 O at 1.84–2.11 Å
Ni ×1 at 0.3653 0.3619 0.3360; neighbours 6 O at 1.98–2.32 Å
P ×1 at 0.2491 0.9281 0.5478; neighbours 4 O at 1.52–1.58 Å
P ×1 at 0.9525 0.5534 0.2480; neighbours 4 O at 1.52–1.55 Å
P ×1 at 0.5669 0.2453 0.9648; neighbours 4 O at 1.51–1.57 Å
P ×1 at 0.4513 0.7588 0.0295; neighbours 4 O at 1.49–1.58 Å
P ×1 at 0.0380 0.4507 0.7508; neighbours 4 O at 1.51–1.58 Å
P ×1 at 0.7512 0.0621 0.4619; neighbours 4 O at 1.48–1.57 Å
O ×1 at 0.1170 0.5396 0.2955; neighbours 1 P at 1.52 Å, 1 Ni at 1.98 Å, 1 Li at 2.03 Å
O ×1 at 0.5740 0.3173 0.0960; neighbours 1 P at 1.51 Å, 1 Ni at 1.99 Å, 1 Li at 2.04 Å
O ×1 at 0.2882 0.1113 0.5117; neighbours 1 P at 1.52 Å, 1 Li at 1.98 Å, 1 Ni at 2.04 Å
O ×1 at 0.0954 0.8928 0.7577; neighbours 1 P at 1.58 Å, 2 Ni at 1.85–2.28 Å
O ×1 at 0.1762 0.9453 0.4031; neighbours 1 P at 1.52 Å, 1 Co at 1.99 Å, 1 Li at 2.05 Å
O ×1 at 0.4252 0.7507 0.5487; neighbours 1 P at 1.52 Å, 2 Ni at 1.99 Å
O ×1 at 0.8987 0.7575 0.1080; neighbours 1 P at 1.54 Å, 2 Ni at 2.02–2.11 Å
O ×1 at 0.7699 0.5209 0.4278; neighbours 1 P at 1.55 Å, 1 Li at 2.02 Å, 2 Ni at 2.04–2.10 Å
O ×1 at 0.5886 0.8849 0.9357; neighbours 1 P at 1.53 Å, 1 Ni at 1.84 Å
O ×1 at 0.5476 0.3872 0.7721; neighbours 1 P at 1.53 Å, 2 Ni at 2.08–2.18 Å, 1 Li at 2.15 Å
O ×1 at 0.2373 0.8940 0.0894; neighbours 1 P at 1.58 Å, 1 Li at 2.04 Å, 1 Co at 2.06 Å, 1 Ni at 2.07 Å
O ×1 at 0.9312 0.6010 0.8521; neighbours 1 P at 1.52 Å, 1 Ni at 1.93 Å, 1 Li at 2.28 Å
O ×1 at 0.0047 0.3963 0.1686; neighbours 1 P at 1.52 Å, 1 Co at 1.93 Å, 1 Li at 2.19 Å
O ×1 at 0.7712 0.0943 0.9163; neighbours 1 P at 1.57 Å, 2 Ni at 1.96–2.03 Å, 1 Li at 2.12 Å
O ×1 at 0.4827 0.5995 0.2168; neighbours 1 P at 1.56 Å, 2 Ni at 2.13–2.22 Å, 2 Li at 2.15–2.38 Å
O ×1 at 0.3950 0.1584 0.0738; neighbours 1 P at 1.53 Å, 1 Co at 1.79 Å
O ×1 at 0.2214 0.4952 0.5774; neighbours 1 P at 1.55 Å, 1 Li at 2.00 Å, 2 Ni at 2.05–2.32 Å
O ×1 at 0.1103 0.2418 0.8868; neighbours 1 P at 1.58 Å, 1 Li at 2.08 Å, 1 Co at 2.16 Å, 1 Ni at 2.23 Å
O ×1 at 0.5658 0.2417 0.4664; neighbours 1 P at 1.57 Å, 2 Ni at 2.03–2.09 Å, 1 Li at 2.06 Å
O ×1 at 0.8274 0.0623 0.5949; neighbours 1 P at 1.52 Å, 1 Li at 1.93 Å, 1 Ni at 2.03 Å
O ×1 at 0.8917 0.1021 0.2479; neighbours 1 P at 1.57 Å, 1 Co at 2.01 Å, 1 Li at 2.14 Å, 1 Ni at 2.23 Å
O ×1 at 0.7116 0.8767 0.5208; neighbours 1 P at 1.48 Å, 1 Ni at 1.96 Å
O ×1 at 0.4605 0.6892 0.8902; neighbours 1 P at 1.49 Å, 1 Ni at 1.96 Å
O ×1 at 0.8957 0.4383 0.6935; neighbours 1 P at 1.51 Å, 1 Li at 1.92 Å, 1 Ni at 2.03 Å
Volume 416.3 Å³ per formula unit, formation energy -83.75 eV per formula unit

### NSe2O6
Space group P1 (No. 1), 36 atoms in the conventional cell
Cell: a = 4.264 Å, b = 6.016 Å, c = 21.466 Å, α = 90.02 °, β = 90.04 °, γ = 90.52 °
Se ×1 at 0.5070 0.9736 0.8579; neighbours 4 O at 1.58–1.78 Å
Se ×1 at 0.0178 0.0169 0.6447; neighbours 4 O at 1.58–1.78 Å
Se ×1 at 0.9825 0.4836 0.1448; neighbours 4 O at 1.58–1.78 Å
Se ×1 at 0.4916 0.5261 0.3576; neighbours 4 O at 1.58–1.78 Å
Se ×1 at 0.4882 0.7350 0.0656; neighbours 4 O at 1.58–1.78 Å
Se ×1 at 0.9915 0.2680 0.4349; neighbours 4 O at 1.58–1.78 Å
Se ×1 at 0.0075 0.2313 0.9353; neighbours 4 O at 1.58–1.78 Å
Se ×1 at 0.5119 0.7650 0.5655; neighbours 4 O at 1.58–1.78 Å
N ×1 at 0.6070 0.0462 0.2321; neighbours 1 N at 1.10 Å
N ×1 at 0.3982 0.9764 0.2550; neighbours 1 N at 1.10 Å
N ×1 at 0.6059 0.5236 0.7555; neighbours 1 N at 1.10 Å
N ×1 at 0.3973 0.4557 0.7320; neighbours 1 N at 1.10 Å
O ×1 at 0.2586 0.2054 0.8701; neighbours 2 Se at 1.77 Å
O ×1 at 0.7641 0.7864 0.6308; neighbours 2 Se at 1.77 Å
O ×1 at 0.2363 0.7140 0.1309; neighbours 2 Se at 1.77 Å
O ×1 at 0.7399 0.2942 0.3697; neighbours 2 Se at 1.77 Å
O ×1 at 0.6839 0.9546 0.0779; neighbours 1 Se at 1.58 Å
O ×1 at 0.1836 0.0502 0.4215; neighbours 1 Se at 1.58 Å
O ×1 at 0.8152 0.4491 0.9220; neighbours 1 Se at 1.58 Å
O ×1 at 0.3163 0.5454 0.5778; neighbours 1 Se at 1.58 Å
O ×1 at 0.3113 0.7534 0.8688; neighbours 1 Se at 1.58 Å
O ×1 at 0.8297 0.2384 0.6346; neighbours 1 Se at 1.58 Å
O ×1 at 0.1706 0.2620 0.1349; neighbours 1 Se at 1.58 Å
O ×1 at 0.6874 0.7462 0.3687; neighbours 1 Se at 1.58 Å
O ×1 at 0.3003 0.6712 0.0047; neighbours 1 Se at 1.58 Å
O ×1 at 0.8046 0.3268 0.4961; neighbours 1 Se at 1.58 Å
O ×1 at 0.1949 0.1723 0.9965; neighbours 1 Se at 1.58 Å
O ×1 at 0.6994 0.8286 0.5046; neighbours 1 Se at 1.58 Å
O ×1 at 0.7034 0.0399 0.7983; neighbours 1 Se at 1.58 Å
O ×1 at 0.2092 0.9448 0.7041; neighbours 1 Se at 1.58 Å
O ×1 at 0.7912 0.5562 0.2042; neighbours 1 Se at 1.58 Å
O ×1 at 0.2949 0.4602 0.2980; neighbours 1 Se at 1.58 Å
O ×1 at 0.7343 0.5022 0.0785; neighbours 2 Se at 1.78 Å
O ×1 at 0.2438 0.5021 0.4238; neighbours 2 Se at 1.78 Å
O ×1 at 0.7551 0.9972 0.9241; neighbours 2 Se at 1.78 Å
O ×1 at 0.2658 0.9979 0.5784; neighbours 2 Se at 1.78 Å
Volume 137.7 Å³ per formula unit, formation energy -3.69 eV per formula unit

---

Crystal structures (±1.2 kcal/mol per atom)

### ZnGeAs2
Space group I-42d (No. 122), 16 atoms in the conventional cell
Cell: a = 5.655 Å, c = 11.151 Å
Zn ×4 at 0.0000 0.0000 0.5000; neighbours 4 As at 2.45 Å
Ge ×4 at 0.5000 0.5000 0.5000; neighbours 4 As at 2.43 Å
As ×8 at 0.7500 0.7471 0.3750; neighbours 2 Ge at 2.43 Å, 2 Zn at 2.45 Å
Volume 89.2 Å³ per formula unit, formation energy -20 kcal/mol

---

### Na3CaLaP2SO12
Space group Cc (No. 9), 80 atoms in the conventional cell
Cell: a = 15.810 Å, b = 9.302 Å, c = 9.032 Å, β = 124.29 °
Na ×4 at 0.6470 0.9483 0.0813; neighbours 8 O at 2.39–2.85 Å
Na ×4 at 0.8364 0.4395 0.4027; neighbours 8 O at 2.23–3.05 Å
Na ×4 at 0.7255 0.7170 0.4903; neighbours 5 O at 2.28–2.81 Å
Ca ×4 at 0.5961 0.7346 0.6784; neighbours 7 O at 2.36–2.64 Å
La ×4 at 0.8930 0.7514 0.3024; neighbours 8 O at 2.35–2.70 Å
P ×4 at 0.0004 0.5800 0.7528; neighbours 4 O at 1.53–1.55 Å
P ×4 at 0.6696 0.6153 0.0640; neighbours 4 O at 1.52–1.55 Å
S ×4 at 0.8386 0.1034 0.4395; neighbours 4 O at 1.45–1.49 Å
O ×4 at 0.5652 0.9751 0.7241; neighbours 1 P at 1.54 Å, 1 Ca at 2.38 Å, 2 Na at 2.39–2.73 Å
O ×4 at 0.4139 0.7222 0.5367; neighbours 1 S at 1.49 Å, 1 Na at 2.32 Å, 1 Ca at 2.41 Å, 1 La at 2.61 Å
O ×4 at 0.7388 0.6301 0.9954; neighbours 1 P at 1.54 Å, 1 Na at 2.23 Å, 1 Ca at 2.64 Å, 1 La at 2.70 Å
O ×4 at 0.9370 0.5102 0.3020; neighbours 1 P at 1.55 Å, 3 Na at 2.33–3.05 Å, 1 La at 2.35 Å
O ×4 at 0.0648 0.8223 0.4151; neighbours 1 P at 1.54 Å, 1 La at 2.40 Å, 1 Ca at 2.51 Å, 1 Na at 2.84 Å
O ×4 at 0.7968 0.9348 0.0440; neighbours 1 S at 1.47 Å, 1 Na at 2.58 Å, 1 La at 2.58 Å
O ×4 at 0.5707 0.8204 0.4102; neighbours 1 P at 1.53 Å, 2 Na at 2.33–2.52 Å, 1 Ca at 2.36 Å
O ×4 at 0.6660 0.5394 0.6147; neighbours 1 P at 1.52 Å, 1 Ca at 2.36 Å, 2 Na at 2.46–2.48 Å
O ×4 at 0.7571 0.8453 0.7599; neighbours 1 S at 1.47 Å, 1 Ca at 2.44 Å, 3 Na at 2.48–2.90 Å
O ×4 at 0.9231 0.6607 0.5777; neighbours 1 P at 1.54 Å, 1 La at 2.41 Å, 2 Na at 2.48–2.81 Å
O ×4 at 0.8926 0.9822 0.4281; neighbours 1 S at 1.45 Å, 1 La at 2.43 Å
O ×4 at 0.7176 0.7147 0.2309; neighbours 1 P at 1.55 Å, 3 Na at 2.28–3.03 Å, 1 La at 2.49 Å
Volume 274.4 Å³ per formula unit, formation energy -1261 kcal/mol

---

### Cu2MnSnSe4
Space group I-42m (No. 121), 16 atoms in the conventional cell
Cell: a = 5.763 Å, c = 11.316 Å
Mn ×2 at 0.0000 0.0000 0.0000; neighbours 4 Se at 2.55 Å
Cu ×4 at 0.5000 0.0000 0.7500; neighbours 4 Se at 2.42 Å
Sn ×2 at 0.0000 0.0000 0.5000; neighbours 4 Se at 2.54 Å
Se ×8 at 0.2494 0.2494 0.6349; neighbours 2 Cu at 2.42 Å, 1 Sn at 2.54 Å, 1 Mn at 2.55 Å
Volume 187.9 Å³ per formula unit, formation energy -102 kcal/mol

---

### Cu3Zr2H32O16F14
Space group P2_1/c (No. 14), 134 atoms in the conventional cell
Cell: a = 10.322 Å, b = 10.027 Å, c = 10.906 Å, β = 92.03 °
Zr ×4 at 0.6750 0.9870 0.4803; neighbours 8 F at 2.07–2.18 Å
Cu ×4 at 0.9904 0.3832 0.3784; neighbours 5 O at 1.94–2.33 Å
Cu ×2 at 0.5000 0.0000 0.0000; neighbours 6 O at 1.96–2.30 Å
H ×4 at 0.6982 0.3122 0.5730; neighbours 1 O at 0.98 Å
H ×4 at 0.1877 0.1215 0.0191; neighbours 1 O at 0.97 Å
H ×4 at 0.5521 0.8619 0.1957; neighbours 1 O at 0.98 Å
H ×4 at 0.9595 0.6122 0.2635; neighbours 1 O at 0.98 Å
H ×4 at 0.6764 0.0964 0.1857; neighbours 1 O at 0.98 Å
H ×4 at 0.2299 0.7552 0.1765; neighbours 1 O at 0.98 Å
H ×4 at 0.1858 0.3013 0.2099; neighbours 1 O at 0.97 Å
H ×4 at 0.8067 0.7282 0.1660; neighbours 1 O at 0.98 Å
H ×4 at 0.1029 0.7983 0.4844; neighbours 1 O at 0.99 Å
H ×4 at 0.2293 0.6088 0.7504; neighbours 1 O at 0.97 Å
H ×4 at 0.7998 0.4899 0.5531; neighbours 1 O at 1.00 Å
H ×4 at 0.9463 0.0173 0.3117; neighbours 1 O at 0.98 Å
H ×4 at 0.6231 0.5662 0.3042; neighbours 1 O at 0.98 Å
H ×4 at 0.0468 0.1680 0.5095; neighbours 1 O at 0.98 Å
H ×4 at 0.6094 0.6988 0.3791; neighbours 1 O at 0.97 Å
H ×4 at 0.5012 0.7345 0.5902; neighbours 1 O at 0.97 Å
O ×4 at 0.5040 0.3561 0.3784; neighbours 2 H at 0.97 Å, 1 Cu at 1.96 Å
O ×4 at 0.0145 0.9674 0.7674; neighbours 2 H at 0.98 Å, 1 Cu at 1.95 Å
O ×4 at 0.1351 0.0494 0.9848; neighbours 2 H at 0.97–1.00 Å, 1 Cu at 1.98 Å
O ×4 at 0.6794 0.4045 0.5957; neighbours 2 H at 0.98 Å, 1 Cu at 2.30 Å
O ×4 at 0.8206 0.3354 0.3070; neighbours 2 H at 0.97 Å, 1 Cu at 1.95 Å
O ×4 at 0.8677 0.7537 0.2334; neighbours 2 H at 0.97–0.98 Å, 1 Cu at 2.33 Å
O ×4 at 0.9827 0.2615 0.9967; neighbours 2 H at 0.98 Å, 1 Cu at 1.94 Å
O ×4 at 0.6122 0.8978 0.8868; neighbours 2 H at 0.97 Å, 1 Cu at 2.00 Å
F ×4 at 0.3323 0.0100 0.3300; neighbours 1 Zr at 2.07 Å
F ×4 at 0.3572 0.1347 0.6750; neighbours 1 Zr at 2.10 Å
F ×4 at 0.7338 0.7025 0.0359; neighbours 1 Zr at 2.08 Å
F ×4 at 0.1321 0.0318 0.5648; neighbours 1 Zr at 2.08 Å
F ×4 at 0.5072 0.3832 0.9917; neighbours 2 Zr at 2.17 Å
F ×4 at 0.3204 0.8857 0.6708; neighbours 1 Zr at 2.09 Å
F ×4 at 0.7576 0.1654 0.5430; neighbours 1 Zr at 2.09 Å
Volume 564.0 Å³ per formula unit, formation energy -2579 kcal/mol